Crystal structure (computed, ±5 kJ/mol per atom)

ErRh3B2
Space group P6/mmm (No. 191), 6 atoms in the conventional cell
Cell: a = 5.355 Å, c = 3.097 Å
Er ×1 at 0.0000 0.0000 0.0000
B ×2 at 0.6667 0.3333 0.0000
Rh ×3 at 0.0000 0.5000 0.5000
Volume 76.9 Å³ per formula unit, formation energy -418 kJ/mol